Crystal structures (computed, ±5 kJ/mol per atom)

Ho8Rh5C12
Space group C2/m (No. 12), 50 atoms in the conventional cell
Cell: a = 27.720 Å, b = 3.489 Å, c = 7.286 Å, β = 94.45 °
Ho ×4 at 0.7061 0.0000 0.1154; neighbours 9 C at 2.40–2.78 Å, 2 Rh at 3.07 Å, 10 Ho at 3.49–4.70 Å
Ho ×4 at 0.6993 0.0000 0.6092; neighbours 9 C at 2.32–2.86 Å, 2 Rh at 3.06 Å, 10 Ho at 3.49–4.63 Å
Ho ×4 at 0.5879 0.0000 0.8306; neighbours 6 C at 2.56–2.62 Å, 6 Rh at 2.85–3.31 Å, 7 Ho at 3.49–3.95 Å
Ho ×4 at 0.5471 0.0000 0.2987; neighbours 6 C at 2.60–3.26 Å, 6 Rh at 2.82–3.01 Å, 8 Ho at 3.49–4.70 Å
Rh ×2 at 0.0000 0.0000 0.0000; neighbours 2 C at 1.95 Å, 8 Ho at 3.01–3.31 Å, 4 Rh at 3.26–3.49 Å
Rh ×4 at 0.8887 0.0000 0.5015; neighbours 2 C at 2.00 Å, 3 Rh at 2.70–3.49 Å, 6 Ho at 2.82–3.09 Å
Rh ×4 at 0.8847 0.0000 0.8699; neighbours 2 C at 2.08–2.34 Å, 4 Rh at 2.70–3.49 Å, 6 Ho at 2.85–3.07 Å
C ×4 at 0.9779 0.0000 0.2483; neighbours 1 C at 1.29 Å, 1 Rh at 1.95 Å, 4 Ho at 2.56–2.60 Å
C ×4 at 0.9523 0.0000 0.3888; neighbours 1 C at 1.29 Å, 1 Rh at 2.00 Å, 6 Ho at 2.56–3.26 Å
C ×4 at 0.8314 0.0000 0.6533; neighbours 1 C at 1.33 Å, 2 Rh at 2.01–2.08 Å, 4 Ho at 2.68 Å
C ×4 at 0.7832 0.0000 0.6358; neighbours 1 C at 1.33 Å, 5 Ho at 2.32–2.57 Å
C ×4 at 0.8417 0.0000 0.1339; neighbours 1 C at 1.36 Å, 1 Rh at 2.34 Å, 6 Ho at 2.62–2.86 Å
C ×4 at 0.7928 0.0000 0.1335; neighbours 1 C at 1.36 Å, 5 Ho at 2.40–2.56 Å
Volume 351.2 Å³ per formula unit, formation energy -1136 kJ/mol

Sr2PdO3
Space group Immm (No. 71), 12 atoms in the conventional cell
Cell: a = 3.506 Å, b = 3.979 Å, c = 12.754 Å
Sr ×4 at 0.5000 0.5000 0.1473; neighbours 7 O at 2.46–2.66 Å
Pd ×2 at 0.0000 0.0000 0.0000; neighbours 4 O at 1.99–2.04 Å
O ×4 at 0.5000 0.5000 0.3400; neighbours 1 Pd at 2.04 Å, 5 Sr at 2.46–2.66 Å
O ×2 at 0.5000 0.0000 0.5000; neighbours 2 Pd at 1.99 Å, 4 Sr at 2.57 Å
Volume 88.9 Å³ per formula unit, formation energy -1359 kJ/mol


Ho3Rh2
Space group I4/mcm (No. 140), 140 atoms in the conventional cell
Cell: a = 11.058 Å, c = 24.840 Å
Ho ×32 at 0.5736 0.7053 0.4279
Ho ×32 at 0.7118 0.5788 0.3060
Ho ×8 at 0.3476 0.8476 0.5000
Ho ×8 at 0.0000 0.5000 0.3875
Ho ×4 at 0.0000 0.5000 0.2500
Rh ×16 at 0.3194 0.8194 0.3937
Rh ×16 at 0.1554 0.6554 0.3127
Rh ×8 at 0.0963 0.5963 0.5000
Rh ×8 at 0.5000 0.5000 0.3669
Rh ×4 at 0.0000 0.0000 0.0000
Rh ×4 at 0.5000 0.5000 0.2500
Volume 108.5 Å³ per formula unit, formation energy -366 kJ/mol
Same arrangement of atoms: Tb3Rh2, Dy3Rh2

Cs2U2Mo3O16
Space group P4_2/n (No. 86), 92 atoms in the conventional cell, origin choice 2
Cell: a = 10.077 Å, c = 16.128 Å
Cs ×4 at 0.2500 0.7500 0.5933
Cs ×4 at 0.2500 0.2500 0.9970
U ×8 at 0.0402 0.9443 0.8374
Mo ×8 at 0.5927 0.0787 0.1280
Mo ×2 at 0.2500 0.2500 0.2500
Mo ×2 at 0.2500 0.2500 0.7500
O ×8 at 0.9840 0.5554 0.0828
O ×8 at 0.2301 0.9905 0.3992
O ×8 at 0.6443 0.1093 0.7479
O ×8 at 0.4439 0.5845 0.2630
O ×8 at 0.3729 0.1851 0.6843
O ×8 at 0.4115 0.7606 0.4090
O ×8 at 0.5297 0.4611 0.9202
O ×8 at 0.1263 0.3181 0.3143
Volume 409.4 Å³ per formula unit, formation energy -5644 kJ/mol